Crystal structures (computed, ±0.03 eV/atom)

Mo3WTe2Se4S2
Space group P3m1 (No. 156), 12 atoms in the conventional cell
Cell: a = 3.300 Å, c = 34.928 Å
Te ×1 at 0.3333 0.6667 0.7125; neighbours 3 W at 2.68 Å, 6 Te at 3.30 Å
Te ×1 at 0.3333 0.6667 0.6041; neighbours 3 W at 2.69 Å, 6 Te at 3.30 Å
Mo ×1 at 0.3333 0.6667 0.1017; neighbours 6 S at 2.44 Å
Mo ×1 at 0.3333 0.6667 0.4634; neighbours 6 Se at 2.53 Å
Mo ×1 at 0.6667 0.3333 0.2795; neighbours 6 Se at 2.52 Å
W ×1 at 0.6667 0.3333 0.6584; neighbours 6 Te at 2.68 Å, 6 W at 3.30 Å
Se ×1 at 0.3333 0.6667 0.3270; neighbours 3 Mo at 2.52 Å
Se ×1 at 0.6667 0.3333 0.4159; neighbours 3 Mo at 2.53 Å
Se ×1 at 0.6667 0.3333 0.5108; neighbours 3 Mo at 2.53 Å
Se ×1 at 0.3333 0.6667 0.2321; neighbours 3 Mo at 2.53 Å
S ×1 at 0.6667 0.3333 0.0583; neighbours 3 Mo at 2.44 Å
S ×1 at 0.6667 0.3333 0.1451; neighbours 3 Mo at 2.44 Å
Volume 329.4 Å³ per formula unit, formation energy -0.590 eV/atom

Mo2WTe2Se2S2
Space group P3m1 (No. 156), 9 atoms in the conventional cell
Cell: a = 3.308 Å, c = 28.741 Å
Te ×1 at 0.6667 0.3333 0.5109; neighbours 3 W at 2.69 Å, 6 Te at 3.31 Å
Te ×1 at 0.6667 0.3333 0.6423; neighbours 3 W at 2.68 Å, 6 Te at 3.31 Å
Mo ×1 at 0.3333 0.6667 0.1242; neighbours 6 S at 2.44 Å
Mo ×1 at 0.6667 0.3333 0.3401; neighbours 6 Se at 2.53 Å
W ×1 at 0.3333 0.6667 0.5767; neighbours 6 Te at 2.68 Å, 6 W at 3.31 Å
Se ×1 at 0.3333 0.6667 0.3977; neighbours 3 Mo at 2.53 Å
Se ×1 at 0.3333 0.6667 0.2825; neighbours 3 Mo at 2.53 Å
S ×1 at 0.6667 0.3333 0.0715; neighbours 3 Mo at 2.44 Å
S ×1 at 0.6667 0.3333 0.1769; neighbours 3 Mo at 2.44 Å
Volume 272.3 Å³ per formula unit, formation energy -0.533 eV/atom

MoW2Te2Se2S2
Space group P3m1 (No. 156), 9 atoms in the conventional cell
Cell: a = 3.305 Å, c = 28.815 Å
Te ×1 at 0.3333 0.6667 0.5111; neighbours 3 W at 2.69 Å, 6 Te at 3.30 Å
Te ×1 at 0.3333 0.6667 0.6423; neighbours 3 W at 2.68 Å, 6 Te at 3.30 Å
Mo ×1 at 0.3333 0.6667 0.3404; neighbours 6 Se at 2.53 Å
W ×1 at 0.0000 0.0000 0.1237; neighbours 6 S at 2.44 Å
W ×1 at 0.0000 0.0000 0.5768; neighbours 6 Te at 2.68 Å, 6 W at 3.30 Å
Se ×1 at 0.0000 0.0000 0.3979; neighbours 3 Mo at 2.53 Å
Se ×1 at 0.0000 0.0000 0.2830; neighbours 3 Mo at 2.53 Å
S ×1 at 0.3333 0.6667 0.0710; neighbours 3 W at 2.44 Å
S ×1 at 0.3333 0.6667 0.1765; neighbours 3 W at 2.44 Å
Volume 272.5 Å³ per formula unit, formation energy -0.512 eV/atom

Mo3WTe4Se2S2
Space group P3m1 (No. 156), 12 atoms in the conventional cell
Cell: a = 3.352 Å, c = 35.708 Å
Te ×1 at 0.6667 0.3333 0.3373; neighbours 3 Mo at 2.69 Å
Te ×1 at 0.6667 0.3333 0.7053; neighbours 3 Mo at 2.69 Å
Te ×1 at 0.6667 0.3333 0.2328; neighbours 3 Mo at 2.69 Å
Te ×1 at 0.6667 0.3333 0.6009; neighbours 3 Mo at 2.69 Å
Mo ×1 at 0.6667 0.3333 0.0956; neighbours 6 Se at 2.54 Å
Mo ×1 at 0.0000 0.0000 0.2851; neighbours 6 Te at 2.69 Å, 6 Mo at 3.35 Å
Mo ×1 at 0.0000 0.0000 0.6531; neighbours 6 Te at 2.69 Å, 6 Mo at 3.35 Å
W ×1 at 0.6667 0.3333 0.4691; neighbours 6 S at 2.45 Å
Se ×1 at 0.0000 0.0000 0.0498; neighbours 3 Mo at 2.54 Å
Se ×1 at 0.0000 0.0000 0.1416; neighbours 3 Mo at 2.54 Å
S ×1 at 0.0000 0.0000 0.4269; neighbours 3 W at 2.45 Å
S ×1 at 0.0000 0.0000 0.5112; neighbours 3 W at 2.45 Å
Volume 347.5 Å³ per formula unit, formation energy -0.502 eV/atom

MoW3Te2Se2S4
Space group P3m1 (No. 156), 12 atoms in the conventional cell
Cell: a = 3.268 Å, c = 34.440 Å
Te ×1 at 0.0000 0.0000 0.7119; neighbours 3 W at 2.68 Å, 6 Te at 3.27 Å
Te ×1 at 0.0000 0.0000 0.6013; neighbours 3 W at 2.68 Å, 6 Te at 3.27 Å
Mo ×1 at 0.0000 0.0000 0.4644; neighbours 6 S at 2.43 Å
W ×1 at 0.0000 0.0000 0.0995; neighbours 6 S at 2.43 Å
W ×1 at 0.3333 0.6667 0.2823; neighbours 6 Se at 2.52 Å
W ×1 at 0.3333 0.6667 0.6567; neighbours 6 Te at 2.68 Å, 6 W at 3.27 Å
Se ×1 at 0.0000 0.0000 0.3310; neighbours 3 W at 2.52 Å
Se ×1 at 0.0000 0.0000 0.2337; neighbours 3 W at 2.52 Å
S ×1 at 0.3333 0.6667 0.0551; neighbours 3 W at 2.43 Å
S ×1 at 0.3333 0.6667 0.4201; neighbours 3 Mo at 2.43 Å
S ×1 at 0.3333 0.6667 0.1440; neighbours 3 W at 2.43 Å
S ×1 at 0.3333 0.6667 0.5087; neighbours 3 Mo at 2.43 Å
Volume 318.5 Å³ per formula unit, formation energy -0.579 eV/atom

Mo3WTe2Se2S4
Space group P3m1 (No. 156), 12 atoms in the conventional cell
Cell: a = 3.267 Å, c = 33.937 Å
Te ×1 at 0.3333 0.6667 0.0385; neighbours 3 Mo at 2.67 Å, 6 Te at 3.27 Å
Te ×1 at 0.3333 0.6667 0.1504; neighbours 3 Mo at 2.68 Å, 6 Te at 3.27 Å
Mo ×1 at 0.0000 0.0000 0.0944; neighbours 6 Te at 2.67 Å, 6 Mo at 3.27 Å
Mo ×1 at 0.0000 0.0000 0.4672; neighbours 6 S at 2.43 Å
Mo ×1 at 0.3333 0.6667 0.2896; neighbours 6 S at 2.43 Å
W ×1 at 0.3333 0.6667 0.6517; neighbours 6 Se at 2.52 Å
Se ×1 at 0.0000 0.0000 0.7010; neighbours 3 W at 2.52 Å
Se ×1 at 0.0000 0.0000 0.6023; neighbours 3 W at 2.52 Å
S ×1 at 0.0000 0.0000 0.3346; neighbours 3 Mo at 2.43 Å
S ×1 at 0.3333 0.6667 0.4223; neighbours 3 Mo at 2.43 Å
S ×1 at 0.3333 0.6667 0.5122; neighbours 3 Mo at 2.43 Å
S ×1 at 0.0000 0.0000 0.2446; neighbours 3 Mo at 2.43 Å
Volume 313.6 Å³ per formula unit, formation energy -0.647 eV/atom